Relaxed crystal structures (calculated, machine-learned potential, ±0.03 eV/atom)

### TbEu2VO6
Space group Fm-3m (No. 225), 40 atoms in the conventional cell
Cell: a = 8.101 Å
Tb ×4 at 0.5000 0.5000 0.5000; neighbours 6 O at 2.17 Å
Eu ×8 at 0.7500 0.2500 0.2500; neighbours 12 O at 2.87 Å
V ×4 at 0.0000 0.5000 0.5000; neighbours 6 O at 1.88 Å
O ×24 at 0.7684 0.0000 0.0000; neighbours 1 V at 1.88 Å, 1 Tb at 2.17 Å, 4 Eu at 2.87 Å
Volume 132.9 Å³ per formula unit, formation energy −3.124 eV/atom

### EuTcO3
Space group Pm-3m (No. 221), 5 atoms in the conventional cell
Cell: a = 3.942 Å
Eu ×1 at 0.5000 0.5000 0.5000; neighbours 12 O at 2.79 Å
Tc ×1 at 0.0000 0.0000 0.0000; neighbours 6 O at 1.97 Å
O ×3 at 0.0000 0.0000 0.5000; neighbours 2 Tc at 1.97 Å, 4 Eu at 2.79 Å
Volume 61.2 Å³ per formula unit, formation energy −2.308 eV/atom

### Eu2Ti2O5
Space group P4/mmm (No. 123), 9 atoms in the conventional cell
Cell: a = 3.904 Å, c = 7.485 Å
Eu ×1 at 0.5000 0.5000 0.0000; neighbours 8 O at 2.59 Å
Eu ×1 at 0.5000 0.5000 0.5000; neighbours 12 O at 2.76–2.83 Å
Ti ×2 at 0.0000 0.0000 0.2387; neighbours 5 O at 1.95 Å
O ×4 at 0.0000 0.5000 0.2266; neighbours 2 Ti at 1.95 Å, 4 Eu at 2.59–2.83 Å
O ×1 at 0.0000 0.0000 0.5000; neighbours 2 Ti at 1.96 Å, 4 Eu at 2.76 Å
Volume 114.1 Å³ per formula unit, formation energy −3.201 eV/atom

### Eu2Ti2O5
Space group Imma (No. 74), 36 atoms in the conventional cell
Cell: a = 5.508 Å, b = 15.495 Å, c = 5.514 Å
Eu ×8 at 0.5000 0.6203 0.5024; neighbours 10 O at 2.55–2.97 Å
Ti ×4 at 0.0000 0.5000 0.5000; neighbours 6 O at 1.95–1.99 Å
Ti ×4 at 0.0000 0.7500 0.5082; neighbours 4 O at 1.91 Å
O ×8 at 0.2500 0.9909 0.7500; neighbours 2 Ti at 1.95 Å, 4 Eu at 2.59–2.80 Å
O ×8 at 0.0000 0.6278 0.4594; neighbours 2 Ti at 1.91–1.99 Å, 4 Eu at 2.55–2.97 Å
O ×4 at 0.2500 0.7500 0.7500; neighbours 2 Ti at 1.92 Å, 4 Eu at 2.79 Å
Volume 117.6 Å³ per formula unit, formation energy −3.185 eV/atom